# Relaxed crystal structures (computed, from a machine-learned potential, ±1.2 kcal/mol per atom)

### CeCuCd
Space group P-6m2 (No. 187), 3 atoms in the conventional cell
Cell: a = 4.752 Å, c = 3.419 Å
Ce ×1 at 0.6667 0.3333 0.0000; neighbours 6 Cu at 3.23 Å, 6 Cd at 3.23 Å, 8 Ce at 3.42–4.75 Å
Cd ×1 at 0.0000 0.0000 0.5000; neighbours 3 Cu at 2.74 Å, 6 Ce at 3.23 Å, 2 Cd at 3.42 Å
Cu ×1 at 0.3333 0.6667 0.5000; neighbours 3 Cd at 2.74 Å, 6 Ce at 3.23 Å
Volume 66.9 Å³ per formula unit, formation energy -15 kcal/mol

---

### MgCu2Rh4O8
Space group R-3m (No. 166), 45 atoms in the conventional cell
Cell: a = 5.938 Å, c = 15.733 Å
Mg ×3 at 0.6667 0.3333 0.8333; neighbours 6 O at 2.20 Å
Cu ×6 at 0.0000 0.0000 0.6531; neighbours 4 O at 1.84–2.18 Å
Rh ×9 at 0.1667 0.3333 0.8333; neighbours 6 O at 1.98–2.06 Å
Rh ×3 at 0.3333 0.6667 0.6667; neighbours 6 O at 2.13 Å
O ×18 at 0.0218 0.5109 0.7559; neighbours 3 Rh at 2.06–2.13 Å, 1 Cu at 2.18 Å, 1 Mg at 2.20 Å
O ×6 at 0.0000 0.0000 0.7703; neighbours 1 Cu at 1.84 Å, 3 Rh at 1.98 Å
Volume 160.1 Å³ per formula unit, formation energy -334 kcal/mol
Same arrangement of atoms: MgZn2Co4S8, LiMn2V4O8

---

### Cs2KCeF6
Space group Fm-3m (No. 225), 40 atoms in the conventional cell
Cell: a = 9.596 Å
Cs ×8 at 0.2500 0.2500 0.7500; neighbours 12 F at 3.39 Å
K ×4 at 0.0000 0.5000 0.5000; neighbours 6 F at 2.52 Å
Ce ×4 at 0.5000 0.0000 0.0000; neighbours 6 F at 2.27 Å
F ×24 at 0.0000 0.0000 0.7371; neighbours 1 Ce at 2.27 Å, 1 K at 2.52 Å, 4 Cs at 3.39 Å
Volume 220.9 Å³ per formula unit, formation energy -810 kcal/mol
Same arrangement of atoms: Rb2NaNdF6, Rb2NaHoF6, Ba2EuSbO6, Ca2FeZrO6

---

### Al2FeH18P2O18
Space group P-1 (No. 2), 41 atoms in the conventional cell
Cell: a = 5.117 Å, b = 6.935 Å, c = 10.616 Å, α = 107.73 °, β = 93.25 °, γ = 108.65 °
Al ×1 at 0.0000 0.5000 0.5000; neighbours 6 O at 1.87–1.91 Å
Al ×1 at 0.0000 0.0000 0.5000; neighbours 6 O at 1.85–1.94 Å
Fe ×1 at 0.0000 0.0000 0.0000; neighbours 6 O at 1.98–2.28 Å
P ×2 at 0.6346 0.7206 0.6585; neighbours 4 O at 1.51–1.59 Å
H ×2 at 0.6671 0.1703 0.4997; neighbours 1 O at 0.97 Å
H ×2 at 0.7027 0.6742 0.3241; neighbours 1 O at 0.97 Å
H ×2 at 0.1728 0.5618 0.2461; neighbours 1 O at 0.97 Å
H ×2 at 0.8691 0.3649 0.0869; neighbours 1 O at 0.98 Å
H ×2 at 0.7341 0.6644 0.0401; neighbours 1 O at 0.96 Å
H ×2 at 0.4114 0.7925 0.0149; neighbours 1 O at 1.00 Å
H ×2 at 0.5139 0.1733 0.1523; neighbours 1 O at 1.00 Å
H ×2 at 0.8393 0.2571 0.8075; neighbours 1 O at 0.96 Å
H ×2 at 0.2487 0.1671 0.7616; neighbours 1 O at 1.00 Å
O ×2 at 0.8401 0.6035 0.6518; neighbours 1 P at 1.51 Å, 1 Al at 1.90 Å
O ×2 at 0.7029 0.8787 0.5829; neighbours 1 P at 1.51 Å, 1 Al at 1.89 Å
O ×2 at 0.6661 0.8577 0.8125; neighbours 1 H at 1.00 Å, 1 P at 1.59 Å, 1 Fe at 2.28 Å
O ×2 at 0.6657 0.4363 0.3819; neighbours 1 P at 1.52 Å, 1 Al at 1.91 Å
O ×2 at 0.8694 0.2241 0.5134; neighbours 1 H at 0.97 Å, 2 Al at 1.85–1.87 Å
O ×2 at 0.7402 0.2135 0.0508; neighbours 2 H at 0.98 Å, 1 Fe at 2.26 Å
O ×2 at 0.7398 0.8106 0.0811; neighbours 1 H at 0.96 Å, 1 Fe at 1.98 Å
O ×2 at 0.7474 0.8248 0.3313; neighbours 2 H at 0.97–1.00 Å, 1 Al at 1.94 Å
O ×2 at 0.8552 0.4068 0.8361; neighbours 2 H at 0.96 Å
Volume 335.0 Å³ per formula unit, formation energy -1585 kcal/mol

---

### TbPr3
Space group P6_3/mmc (No. 194), 8 atoms in the conventional cell
Cell: a = 7.264 Å, c = 5.844 Å
Tb ×2 at 0.6667 0.3333 0.2500; neighbours 12 Pr at 3.59–3.63 Å
Pr ×6 at 0.3357 0.1679 0.7500; neighbours 4 Tb at 3.59–3.63 Å, 8 Pr at 3.61–3.66 Å
Volume 133.5 Å³ per formula unit, formation energy 2 kcal/mol
Same arrangement of atoms: Ag3Si, MgLu3, MnSn3, Ti3Nb

---

### K2Zn2O3
Space group P2_1/c (No. 14), 14 atoms in the conventional cell
Cell: a = 5.830 Å, b = 6.163 Å, c = 6.289 Å, β = 114.17 °
K ×4 at 0.1840 0.6313 0.9275; neighbours 6 O at 2.58–3.18 Å
Zn ×4 at 0.3335 0.3882 0.5738; neighbours 4 O at 1.93–2.07 Å
O ×2 at 0.0000 0.5000 0.5000; neighbours 2 Zn at 1.93 Å, 4 K at 2.58–2.63 Å
O ×4 at 0.4112 0.1383 0.7911; neighbours 3 Zn at 1.98–2.07 Å, 4 K at 2.70–3.18 Å
Volume 103.1 Å³ per formula unit, formation energy -269 kcal/mol

---

### YSeO3F
Space group P2_1/m (No. 11), 12 atoms in the conventional cell
Cell: a = 4.367 Å, b = 6.976 Å, c = 6.504 Å, β = 97.16 °
Y ×2 at 0.0445 0.2500 0.1332; neighbours 2 F at 2.18–2.19 Å, 5 O at 2.27–2.38 Å
Se ×2 at 0.1778 0.7500 0.3575; neighbours 3 O at 1.66–1.71 Å
O ×2 at 0.0927 0.2500 0.4845; neighbours 1 Se at 1.66 Å, 1 Y at 2.27 Å
O ×4 at 0.0599 0.5743 0.1821; neighbours 1 Se at 1.71 Å, 2 Y at 2.28–2.38 Å
F ×2 at 0.5445 0.2500 0.1441; neighbours 2 Y at 2.18–2.19 Å
Volume 98.3 Å³ per formula unit, formation energy -369 kcal/mol

---

### CaNi2V2P4O18
Space group Pmc2_1 (No. 26), 54 atoms in the conventional cell
Cell: a = 6.291 Å, b = 7.660 Å, c = 13.721 Å
Ca ×2 at 0.0000 0.9096 0.2168; neighbours 7 O at 2.27–3.07 Å
V ×2 at 0.5000 0.0932 0.8823; neighbours 6 O at 1.65–2.07 Å
V ×2 at 0.0000 0.4052 0.1190; neighbours 6 O at 1.65–2.10 Å
Ni ×4 at 0.2529 0.7417 0.9975; neighbours 6 O at 1.93–2.14 Å
P ×2 at 0.0000 0.0911 0.9438; neighbours 4 O at 1.50–1.54 Å
P ×2 at 0.5000 0.3977 0.0588; neighbours 4 O at 1.52–1.55 Å
P ×2 at 0.5000 0.1701 0.6973; neighbours 4 O at 1.52–1.59 Å
P ×2 at 0.0000 0.3408 0.3086; neighbours 4 O at 1.50–1.62 Å
O ×4 at 0.7984 0.3386 0.3664; neighbours 1 P at 1.50 Å, 1 Ni at 1.93 Å
O ×4 at 0.2997 0.1739 0.6352; neighbours 1 P at 1.52 Å, 1 Ni at 2.02 Å, 1 Ca at 2.28 Å
O ×2 at 0.0000 0.0847 0.4970; neighbours 1 P at 1.53 Å, 2 Ni at 2.07 Å, 1 Ca at 3.02 Å
O ×2 at 0.5000 0.4220 0.5123; neighbours 1 P at 1.52 Å, 2 Ni at 2.01 Å
O ×2 at 0.5000 0.9111 0.9464; neighbours 1 V at 1.65 Å, 2 Ni at 2.14 Å
O ×2 at 0.0000 0.5862 0.0542; neighbours 1 V at 1.65 Å, 2 Ni at 2.13 Å
O ×2 at 0.5000 0.9929 0.7581; neighbours 1 P at 1.59 Å, 1 V at 1.87 Å
O ×2 at 0.0000 0.5110 0.2384; neighbours 1 P at 1.62 Å, 1 V at 1.83 Å, 1 Ca at 3.07 Å
O ×4 at 0.1888 0.8971 0.3724; neighbours 1 P at 1.54 Å, 1 V at 1.96 Å, 1 Ca at 2.44 Å
O ×4 at 0.6991 0.6251 0.6206; neighbours 1 P at 1.52 Å, 1 V at 1.91 Å
O ×2 at 0.5000 0.7039 0.2828; neighbours 1 P at 1.52 Å, 1 V at 2.07 Å
O ×2 at 0.0000 0.7949 0.7241; neighbours 1 P at 1.56 Å, 1 V at 2.10 Å, 1 Ca at 2.27 Å
O ×2 at 0.5000 0.7471 0.4803; neighbours 1 P at 1.55 Å, 1 V at 1.82 Å
O ×2 at 0.0000 0.7621 0.5160; neighbours 1 P at 1.50 Å, 1 V at 1.91 Å
Volume 330.6 Å³ per formula unit, formation energy -1479 kcal/mol

---

# CdN4Cl6 polymorphs (±7 kJ/mol)

a) R-3c, 308.4 Å³ per formula unit, relative energy 4.6 kJ/mol
   Cd: 2 N at 1.95 Å
   N: 2 Cd at 1.95 Å
   N: 2 Cl at 1.70 Å
   Cl: 1 N at 1.70 Å
b) R-3c, 293.4 Å³ per formula unit, relative energy 0.0 kJ/mol
   Cd: 2 N at 1.96 Å
   N: 2 Cd at 1.96 Å
   N: 2 Cl at 1.70 Å
   Cl: 1 N at 1.70 Å

---

# Mixtures of solids and their lowest-energy products at 0 K

CdCl2 + 2 AsCl5 → 2 AsCl3 + CdCl6   -11 ± 10 kJ/mol
SbCl3 + Tc: no products of lower energy found
GaI3 + SnI4: no products of lower energy found
PrCl3 + Zn: no products of lower energy found
ErF3 + Ir: no products of lower energy found
2 CeS2 + 2 ZrS2 → ZrS3 + Ce2ZrS5   -64 ± 30 kJ/mol
SnO2 + IrO2: no products of lower energy found
GdN + Eu: no products of lower energy found

---

# CdCl2O4 polymorphs (±1.1 kcal/mol)

1) P2_12_12_1, 163.3 Å³ per formula unit, energy above the lowest 0.0 kcal/mol; a = 8.201 Å, b = 11.713 Å, c = 13.601 Å
   Cd: 4 Cl at 2.48 Å
   Cl: 2 Cd at 2.48 Å
   O: 1 O at 1.21 Å

2) P2_12_12_1, 150.6 Å³ per formula unit, energy above the lowest 31.6 kcal/mol; a = 7.587 Å, b = 11.681 Å, c = 13.592 Å
   Cd: 4 Cl at 2.45–2.53 Å
   Cl: 2 Cd at 2.45–2.53 Å
   O: 1 to 2 O at 1.19–1.27 Å

---

# Mixtures of solids and their lowest-energy products at 0 K

CdCl2 + 2 Cs ⟶ Cd + 2 CsCl   -494 ± 10 kJ/mol
2 CsF + SiF4 ⟶ Cs2SiF6   -239 ± 6 kJ/mol
CrF3 + Y ⟶ Cr + YF3   -586 ± 10 kJ/mol

---

# Relaxed crystal structures (±1.2 kcal/mol per atom)

### CdH3Cl3O
Space group Pnma (No. 62), 32 atoms in the conventional cell
Cell: a = 8.827 Å, b = 4.052 Å, c = 14.844 Å
Cd ×4 at 0.2966 0.2500 0.5229; neighbours 6 Cl at 2.54–2.83 Å
H ×8 at 0.0212 0.5563 0.6891; neighbours 1 O at 1.00 Å
H ×4 at 0.9429 0.7500 0.7700; neighbours 1 O at 0.99 Å
Cl ×4 at 0.1932 0.2500 0.6848; neighbours 1 Cd at 2.57 Å
Cl ×4 at 0.1580 0.7500 0.4615; neighbours 2 Cd at 2.54 Å
Cl ×4 at 0.4842 0.7500 0.5948; neighbours 3 Cd at 2.61–2.83 Å
O ×4 at 0.9544 0.7500 0.7033; neighbours 3 H at 0.99 Å
Volume 132.7 Å³ per formula unit, formation energy -202 kcal/mol

### K3Mn
Space group I4/mcm (No. 140), 16 atoms in the conventional cell
Cell: a = 8.242 Å, c = 12.520 Å
K ×8 at 0.2009 0.7009 0.0000; neighbours 2 Mn at 3.91 Å, 9 K at 4.20–4.68 Å
K ×4 at 0.5000 0.5000 0.2500; neighbours 4 Mn at 4.12 Å, 8 K at 4.31 Å
Mn ×4 at 0.0000 0.5000 0.2500; neighbours 8 K at 3.91–4.12 Å
Volume 212.6 Å³ per formula unit, formation energy 42 kcal/mol

### MnSeO4
Space group Pnma (No. 62), 24 atoms in the conventional cell
Cell: a = 11.963 Å, b = 5.697 Å, c = 4.744 Å
Mn ×4 at 0.2217 0.2500 0.7363; neighbours 6 O at 1.63–2.21 Å
Se ×4 at 0.5958 0.7500 0.8192; neighbours 3 O at 1.65–1.73 Å
O ×4 at 0.6364 0.7500 0.4858; neighbours 1 Se at 1.65 Å, 1 Mn at 2.00 Å
O ×8 at 0.8243 0.0326 0.4763; neighbours 1 Se at 1.73 Å, 2 Mn at 1.98–2.21 Å
O ×4 at 0.1170 0.2500 0.9561; neighbours 1 Mn at 1.63 Å
Volume 80.8 Å³ per formula unit, formation energy -156 kcal/mol

### Mo8CuGa40
Space group R-3 (No. 148), 147 atoms in the conventional cell
Cell: a = 13.943 Å, c = 14.987 Å
Ga ×3 at 0.0000 0.0000 0.5000; neighbours 12 Ga at 2.87–2.98 Å
Ga ×9 at 0.3333 0.1667 0.6667; neighbours 2 Mo at 2.53 Å, 8 Ga at 2.76–2.83 Å
Ga ×18 at 0.2370 0.1299 0.4967; neighbours 2 Mo at 2.66 Å, 9 Ga at 2.81–3.04 Å
Ga ×18 at 0.9889 0.1146 0.3357; neighbours 2 Mo at 2.66–2.68 Å, 9 Ga at 2.80–3.02 Å
Ga ×18 at 0.6560 0.6363 0.5641; neighbours 2 Mo at 2.55–2.57 Å, 7 Ga at 2.75–3.04 Å
Ga ×18 at 0.8153 0.9990 0.2147; neighbours 2 Mo at 2.58–2.61 Å, 6 Ga at 2.75–2.99 Å
Ga ×18 at 0.5067 0.1892 0.4335; neighbours 2 Mo at 2.59–2.66 Å, 1 Cu at 2.60 Å, 4 Ga at 2.67–2.95 Å
Ga ×18 at 0.2020 0.8524 0.6712; neighbours 2 Mo at 2.60 Å, 7 Ga at 2.67–2.92 Å
Cu ×3 at 0.6667 0.3333 0.3333; neighbours 6 Ga at 2.60 Å, 2 Mo at 2.97 Å
Mo ×6 at 0.0000 0.0000 0.1985; neighbours 9 Ga at 2.58–2.66 Å, 1 Cu at 2.97 Å
Mo ×18 at 0.3069 0.0158 0.4019; neighbours 10 Ga at 2.53–2.68 Å
Volume 841.0 Å³ per formula unit, formation energy -198 kcal/mol

### Rb3Bi
Space group P6_3/mmc (No. 194), 8 atoms in the conventional cell
Cell: a = 6.379 Å, c = 11.321 Å
Rb ×4 at 0.3333 0.6667 0.9186; neighbours 4 Bi at 3.75–4.15 Å, 10 Rb at 3.82–5.26 Å
Rb ×2 at 0.0000 0.0000 0.2500; neighbours 3 Bi at 3.68 Å, 12 Rb at 4.15–5.26 Å
Bi ×2 at 0.6667 0.3333 0.7500; neighbours 11 Rb at 3.68–4.15 Å
Volume 199.5 Å³ per formula unit, formation energy -40 kcal/mol

### Mn3Cu4Bi4
Space group Fm-3m (No. 225), 88 atoms in the conventional cell
Cell: a = 12.055 Å
Mn ×24 at 0.2500 0.2500 0.0000; neighbours 4 Cu at 2.74 Å, 6 Bi at 3.01–3.04 Å
Cu ×32 at 0.3909 0.3909 0.3909; neighbours 3 Cu at 2.63 Å, 3 Mn at 2.74 Å, 4 Bi at 2.79–2.94 Å
Bi ×24 at 0.0000 0.2182 0.0000; neighbours 4 Cu at 2.79 Å, 4 Mn at 3.04 Å
Bi ×8 at 0.2500 0.2500 0.2500; neighbours 4 Cu at 2.94 Å, 6 Mn at 3.01 Å
Volume 219.0 Å³ per formula unit, formation energy 9 kcal/mol

### HoNi2
Space group Fd-3m (No. 227), 24 atoms in the conventional cell, origin choice 2
Cell: a = 7.117 Å
Ho ×8 at 0.3750 0.8750 0.3750; neighbours 12 Ni at 2.95 Å, 4 Ho at 3.08 Å
Ni ×16 at 0.0000 0.5000 0.0000; neighbours 6 Ni at 2.52 Å, 6 Ho at 2.95 Å
Volume 45.1 Å³ per formula unit, formation energy -32 kcal/mol

### AgMgZn2WO6
Space group P-1 (No. 2), 11 atoms in the conventional cell
Cell: a = 5.428 Å, b = 5.607 Å, c = 5.726 Å, α = 115.86 °, β = 106.53 °, γ = 100.39 °
Mg ×1 at 0.5000 0.5000 0.0000; neighbours 4 O at 1.94–2.00 Å
Zn ×2 at 0.0960 0.7521 0.9568; neighbours 5 O at 1.99–2.19 Å
Ag ×1 at 0.0000 0.0000 0.5000; neighbours 2 O at 2.05 Å
W ×1 at 0.5000 0.5000 0.5000; neighbours 6 O at 1.89–2.04 Å
O ×2 at 0.8236 0.8682 0.7157; neighbours 2 Zn at 1.99–2.12 Å, 1 W at 2.03 Å, 1 Ag at 2.05 Å
O ×2 at 0.7364 0.4332 0.7972; neighbours 1 Mg at 1.94 Å, 2 Zn at 2.04–2.19 Å, 1 W at 2.04 Å
O ×2 at 0.6567 0.3450 0.2394; neighbours 1 W at 1.89 Å, 1 Zn at 1.99 Å, 1 Mg at 2.00 Å
Volume 140.7 Å³ per formula unit, formation energy -434 kcal/mol

---

# Mixtures of solids and their lowest-energy products at 0 K

CdCl2 + Ca = Cd + CaCl2
Formation energies (kcal/mol): CdCl2 -94; Ca 0; Cd 0; CaCl2 -191.
ΔE = 1×(0) + 1×(-191) − 1×(-94) − 1×(0) = -97 ± 1.8 kcal/mol

Tm2S3 + Rh: no products of lower energy found

SiBr4 + 2 Pb = Si + 2 PbBr2
Formation energies (kcal/mol): SiBr4 -107.6; Pb 0.0; Si 0.0; PbBr2 -63.3.
ΔE = 1×(0.0) + 2×(-63.3) − 1×(-107.6) − 2×(0.0) ≈ -19 ± 3 kcal/mol

MgCl2 + CoCl2: no products of lower energy found

---

CdCl2 + Ga: no products of lower energy found
AgI + SiI4: no products of lower energy found
PI3 + CeI3: no products of lower energy found
PrBr3 + Ni: no products of lower energy found
Eu2O3 + Pb: no products of lower energy found
PBr3 + SbBr3: no products of lower energy found